Crystal structures (computed, from a machine-learned potential, ±0.05 eV per atom)

LiSn10P7O28
Space group P1 (No. 1), 92 atoms in the conventional cell
Cell: a = 10.701 Å, b = 10.892 Å, c = 15.073 Å, α = 70.56 °, β = 69.31 °, γ = 61.18 °
Li: neighbours 3 O at 1.86–1.91 Å
Sn: neighbours 3 to 6 O at 2.11–2.93 Å
P: neighbours 4 O at 1.50–1.59 Å
O: neighbours 1 P at 1.50–1.59 Å, 0 to 3 Sn at 2.11–2.93 Å, 0 to 1 Li at 1.86–1.91 Å
Volume 705.7 Å³ per formula unit, formation energy -94.67 eV per formula unit

---

Cs2SiAs2
Space group Ibam (No. 72), 20 atoms in the conventional cell
Cell: a = 7.489 Å, b = 14.319 Å, c = 6.403 Å
Cs ×8 at 0.1632 0.8536 0.5000; neighbours 6 As at 3.56–3.87 Å, 2 Si at 3.65 Å, 11 Cs at 4.03–5.97 Å
Si ×4 at 0.0000 0.5000 0.7500; neighbours 4 As at 2.38 Å, 4 Cs at 3.65 Å
As ×8 at 0.6575 0.9081 0.5000; neighbours 2 Si at 2.38 Å, 6 Cs at 3.56–3.87 Å
Volume 171.7 Å³ per formula unit, formation energy -2.93 eV per formula unit

---

Sr2MgMnZrO6
Space group P1 (No. 1), 11 atoms in the conventional cell
Cell: a = 5.490 Å, b = 5.737 Å, c = 6.183 Å, α = 116.27 °, β = 113.66 °, γ = 90.92 °
Sr ×1 at 0.7909 0.3517 0.6815; neighbours 7 O at 2.34–3.07 Å
Sr ×1 at 0.1641 0.7414 0.4478; neighbours 7 O at 2.51–3.02 Å
Mg ×1 at 0.5152 0.0236 0.0563; neighbours 5 O at 2.00–2.11 Å
Zr ×1 at 0.9932 0.9880 0.9708; neighbours 6 O at 2.03–2.18 Å
Mn ×1 at 0.5051 0.5497 0.1023; neighbours 5 O at 2.13–2.22 Å
O ×1 at 0.7875 0.7930 0.0847; neighbours 1 Mg at 2.02 Å, 1 Zr at 2.08 Å, 1 Mn at 2.14 Å, 2 Sr at 2.51–2.66 Å
O ×1 at 0.3534 0.1347 0.3148; neighbours 1 Mg at 2.00 Å, 1 Zr at 2.03 Å, 2 Sr at 2.34–3.02 Å
O ×1 at 0.7918 0.2896 0.0868; neighbours 1 Mg at 2.03 Å, 1 Zr at 2.08 Å, 1 Mn at 2.19 Å, 2 Sr at 2.63–2.68 Å
O ×1 at 0.2111 0.1769 0.8565; neighbours 1 Zr at 2.10 Å, 1 Mg at 2.11 Å, 1 Mn at 2.13 Å, 2 Sr at 2.56 Å
O ×1 at 0.6791 0.7669 0.5503; neighbours 1 Zr at 2.18 Å, 1 Mn at 2.22 Å, 4 Sr at 2.62–3.07 Å
O ×1 at 0.2087 0.6846 0.8481; neighbours 1 Mg at 2.05 Å, 1 Zr at 2.15 Å, 1 Mn at 2.19 Å, 2 Sr at 2.49–2.55 Å
Volume 155.4 Å³ per formula unit, formation energy -32.15 eV per formula unit

---

NiCr2O4
Space group Fddd (No. 70), 56 atoms in the conventional cell, origin choice 2
Cell: a = 8.276 Å, b = 8.290 Å, c = 8.325 Å
Cr ×16 at 0.5000 0.0000 0.0000; neighbours 6 O at 1.98 Å
Ni ×8 at 0.3750 0.8750 0.3750; neighbours 4 O at 1.96 Å
O ×32 at 0.5108 0.0111 0.2379; neighbours 1 Ni at 1.96 Å, 3 Cr at 1.98 Å
Volume 71.4 Å³ per formula unit, formation energy -14.17 eV per formula unit